Crystal structures (calculated, machine-learned potential, ±0.05 eV/atom)

Re12Al4B
Space group P1 (No. 1), 34 atoms in the conventional cell
Cell: a = 7.596 Å, b = 7.794 Å, c = 9.615 Å, α = 69.19 °, β = 68.45 °, γ = 77.94 °
Al ×1 at 0.3748 0.9785 0.7662; neighbours 10 Re at 2.52–3.20 Å, 2 Al at 2.73–2.89 Å
Al ×1 at 0.4824 0.5077 0.9880; neighbours 7 Re at 2.54–2.77 Å, 2 Al at 2.68–2.97 Å
Al ×1 at 0.6554 0.6683 0.4994; neighbours 8 Re at 2.42–2.98 Å, 2 Al at 2.47–2.63 Å
Al ×1 at 0.7517 0.0818 0.9736; neighbours 2 B at 2.23–2.52 Å, 9 Re at 2.46–3.09 Å, 1 Al at 2.88 Å
Al ×1 at 0.0915 0.4794 0.9801; neighbours 7 Re at 2.45–3.38 Å, 3 Al at 2.60–2.91 Å
Al ×1 at 0.3686 0.6247 0.7342; neighbours 4 Al at 2.47–2.89 Å, 6 Re at 2.56–3.09 Å
Al ×1 at 0.9004 0.5092 0.2954; neighbours 11 Re at 2.51–3.27 Å, 2 Al at 2.63–2.91 Å
Al ×1 at 0.3818 0.1914 0.9364; neighbours 1 B at 2.40 Å, 8 Re at 2.65–3.37 Å, 4 Al at 2.73–2.97 Å
Re ×1 at 0.9649 0.8155 0.3935; neighbours 2 Al at 2.53–3.04 Å, 11 Re at 2.56–3.12 Å
Re ×1 at 0.0137 0.1094 0.4633; neighbours 12 Re at 2.56–3.28 Å, 1 Al at 3.06 Å
Re ×1 at 0.0449 0.7320 0.6735; neighbours 11 Re at 2.60–3.03 Å, 2 Al at 2.63–3.01 Å
Re ×1 at 0.2832 0.9570 0.2401; neighbours 11 Re at 2.53–3.08 Å, 1 Al at 2.76 Å
Re ×1 at 0.6219 0.4899 0.2222; neighbours 2 Al at 2.51–2.77 Å, 12 Re at 2.57–3.76 Å
Re ×1 at 0.6685 0.8444 0.2318; neighbours 3 Al at 2.42–2.83 Å, 11 Re at 2.62–3.28 Å
Re ×1 at 0.9612 0.4622 0.5701; neighbours 1 B at 2.14 Å, 12 Re at 2.67–3.69 Å, 2 Al at 2.70–2.73 Å
Re ×1 at 0.3434 0.9363 0.5032; neighbours 11 Re at 2.59–3.69 Å, 3 Al at 2.67–2.81 Å
Re ×1 at 0.2204 0.3699 0.7167; neighbours 1 B at 2.18 Å, 4 Al at 2.56–2.96 Å, 7 Re at 2.59–2.81 Å
Re ×1 at 0.3137 0.2871 0.4591; neighbours 12 Re at 2.59–2.89 Å, 1 Al at 3.20 Å
Re ×1 at 0.6682 0.0647 0.4520; neighbours 11 Re at 2.58–3.30 Å, 2 Al at 2.96 Å
Re ×1 at 0.8437 0.4037 0.8966; neighbours 2 B at 2.21–2.30 Å, 3 Al at 2.52–2.60 Å, 9 Re at 2.76–3.22 Å
Re ×1 at 0.4881 0.8247 0.0207; neighbours 9 Re at 2.53–3.62 Å, 4 Al at 2.61–2.93 Å
Re ×1 at 0.7271 0.0310 0.7295; neighbours 1 B at 2.26 Å, 9 Re at 2.50–3.69 Å, 3 Al at 2.59–2.99 Å
Re ×1 at 0.2434 0.6055 0.2325; neighbours 10 Re at 2.50–3.59 Å, 2 Al at 2.64–2.66 Å
Re ×1 at 0.5486 0.1916 0.2051; neighbours 3 Al at 2.52–3.27 Å, 10 Re at 2.52–3.59 Å
Re ×1 at 0.3487 0.6309 0.4445; neighbours 12 Re at 2.53–3.62 Å, 2 Al at 2.66–2.83 Å
Re ×1 at 0.2152 0.3092 0.1989; neighbours 4 Al at 2.45–2.76 Å, 8 Re at 2.50–3.76 Å
Re ×1 at 0.5941 0.3322 0.5708; neighbours 1 B at 2.33 Å, 8 Re at 2.54–3.28 Å, 5 Al at 2.56–3.16 Å
Re ×1 at 0.6733 0.7243 0.7323; neighbours 4 Al at 2.48–2.69 Å, 9 Re at 2.50–3.69 Å
Re ×1 at 0.0519 0.0857 0.7342; neighbours 2 B at 2.26–2.62 Å, 2 Al at 2.52–2.57 Å, 10 Re at 2.61–3.22 Å
Re ×1 at 0.0604 0.8730 0.0641; neighbours 1 B at 2.18 Å, 8 Re at 2.64–3.08 Å, 4 Al at 2.79–3.38 Å
Re ×1 at 0.8487 0.7502 0.9538; neighbours 3 Al at 2.50–3.27 Å, 9 Re at 2.56–3.01 Å
Re ×1 at 0.9323 0.1574 0.1837; neighbours 1 B at 2.26 Å, 10 Re at 2.58–3.28 Å, 4 Al at 2.76–3.37 Å
B ×1 at 0.0750 0.1647 0.9307; neighbours 5 Re at 2.18–2.30 Å, 2 Al at 2.40–2.52 Å
B ×1 at 0.7388 0.3065 0.7540; neighbours 5 Re at 2.14–2.62 Å, 1 Al at 2.23 Å
Volume 246.5 Å³ per formula unit, formation energy 0.137 eV/atom

C12SeF10
Space group P2_1 (No. 4), 46 atoms in the conventional cell
Cell: a = 8.966 Å, b = 7.383 Å, c = 9.152 Å, β = 106.49 °
C ×2 at 0.4567 0.3386 0.2962; neighbours 1 F at 1.33 Å, 2 C at 1.38 Å
C ×2 at 0.5493 0.3083 0.2009; neighbours 1 F at 1.33 Å, 2 C at 1.38 Å
C ×2 at 0.4277 0.6328 0.8421; neighbours 1 F at 1.32 Å, 2 C at 1.38 Å
C ×2 at 0.9247 0.4501 0.1047; neighbours 1 F at 1.33 Å, 2 C at 1.38 Å
C ×2 at 0.3829 0.1973 0.3482; neighbours 2 C at 1.39 Å, 1 Se at 1.91 Å
C ×2 at 0.0951 0.5759 0.3876; neighbours 1 F at 1.33 Å, 2 C at 1.39 Å
C ×2 at 0.9913 0.6902 0.2885; neighbours 1 F at 1.33 Å, 2 C at 1.39 Å
C ×2 at 0.5941 0.5229 0.6978; neighbours 1 F at 1.33 Å, 2 C at 1.39 Å
C ×2 at 0.0932 0.1276 0.8536; neighbours 1 F at 1.32 Å, 2 C at 1.39 Å
C ×2 at 0.8854 0.8975 0.6515; neighbours 2 C at 1.39 Å, 1 Se at 1.91 Å
C ×2 at 0.9744 0.8366 0.7933; neighbours 1 F at 1.33 Å, 2 C at 1.38 Å
C ×2 at 0.4996 0.9898 0.2078; neighbours 1 F at 1.33 Å, 2 C at 1.38 Å
Se ×2 at 0.2597 0.2414 0.4835; neighbours 2 C at 1.91 Å
F ×2 at 0.9635 0.6657 0.8346; neighbours 1 C at 1.33 Å
F ×2 at 0.9711 0.8592 0.3295; neighbours 1 C at 1.33 Å
F ×2 at 0.5598 0.0085 0.6619; neighbours 1 C at 1.33 Å
F ×2 at 0.3347 0.6014 0.9285; neighbours 1 C at 1.32 Å
F ×2 at 0.5209 0.8223 0.1652; neighbours 1 C at 1.33 Å
F ×2 at 0.1572 0.8881 0.0304; neighbours 1 C at 1.33 Å
F ×2 at 0.3813 0.9463 0.8467; neighbours 1 C at 1.33 Å
F ×2 at 0.3394 0.8822 0.3494; neighbours 1 C at 1.33 Å
F ×2 at 0.1934 0.2362 0.9477; neighbours 1 C at 1.32 Å
F ×2 at 0.1756 0.6422 0.5220; neighbours 1 C at 1.33 Å
Volume 290.4 Å³ per formula unit, formation energy -0.719 eV/atom

* * *

Crystal structures (±0.05 eV per atom)

### RbTh2Se6
Space group Immm (No. 71), 18 atoms in the conventional cell
Cell: a = 4.196 Å, b = 5.531 Å, c = 22.428 Å
Rb ×2 at 0.5000 0.5000 0.5000; neighbours 8 Se at 3.47 Å
Th ×4 at 0.5000 0.0000 0.3215; neighbours 8 Se at 2.96–2.99 Å
Se ×8 at 0.0000 0.7519 0.3938; neighbours 2 Se at 2.74–2.79 Å, 2 Th at 2.99 Å, 2 Rb at 3.47 Å
Se ×4 at 0.0000 0.0000 0.2283; neighbours 4 Th at 2.96–2.98 Å
Volume 260.3 Å³ per formula unit, formation energy −15.06 eV per formula unit

### TmSbO4
Space group P-1 (No. 2), 24 atoms in the conventional cell
Cell: a = 5.288 Å, b = 7.400 Å, c = 7.494 Å, α = 81.41 °, β = 88.17 °, γ = 89.76 °
Tm ×2 at 0.7353 0.6129 0.1359; neighbours 8 O at 2.22–2.63 Å
Tm ×2 at 0.7856 0.1090 0.1574; neighbours 8 O at 2.16–3.10 Å
Sb ×2 at 0.7624 0.1938 0.6638; neighbours 6 O at 1.92–2.00 Å
Sb ×2 at 0.2757 0.3087 0.3363; neighbours 6 O at 1.94–2.01 Å
O ×2 at 0.9107 0.6890 0.4335; neighbours 2 Sb at 1.96–2.00 Å, 1 Tm at 2.58 Å
O ×2 at 0.3907 0.5610 0.3290; neighbours 2 Sb at 1.96–1.99 Å, 1 Tm at 2.29 Å
O ×2 at 0.1269 0.0618 0.3329; neighbours 2 Sb at 1.97–2.00 Å, 1 Tm at 2.26 Å
O ×2 at 0.5992 0.1938 0.4312; neighbours 2 Sb at 1.97–2.01 Å, 1 Tm at 2.41 Å
O ×2 at 0.9624 0.1728 0.8863; neighbours 1 Sb at 1.99 Å, 3 Tm at 2.20–2.53 Å
O ×2 at 0.4914 0.3245 0.1110; neighbours 1 Sb at 2.00 Å, 3 Tm at 2.22–2.53 Å
O ×2 at 0.5308 0.8790 0.1849; neighbours 1 Sb at 1.92 Å, 3 Tm at 2.16–3.10 Å
O ×2 at 0.0063 0.3821 0.1701; neighbours 1 Sb at 1.94 Å, 3 Tm at 2.22–2.63 Å
Volume 72.5 Å³ per formula unit, formation energy −16.33 eV per formula unit

### Re3Co
Space group P6_3/mmc (No. 194), 8 atoms in the conventional cell
Cell: a = 5.383 Å, c = 4.313 Å
Co ×2 at 0.3333 0.6667 0.7500; neighbours 12 Re at 2.66–2.69 Å
Re ×6 at 0.1665 0.3331 0.2500; neighbours 8 Re at 2.66–2.69 Å, 4 Co at 2.66–2.69 Å
Volume 54.1 Å³ per formula unit, formation energy −0.18 eV per formula unit
Same arrangement of atoms: K3Na, Ca3Tb, Na3Rh, RbK3

### YMnO3
Space group Pm-3m (No. 221), 5 atoms in the conventional cell
Cell: a = 3.796 Å
Y ×1 at 0.5000 0.5000 0.5000; neighbours 12 O at 2.68 Å
Mn ×1 at 0.0000 0.0000 0.0000; neighbours 6 O at 1.90 Å
O ×3 at 0.0000 0.0000 0.5000; neighbours 2 Mn at 1.90 Å, 4 Y at 2.68 Å
Volume 54.7 Å³ per formula unit, formation energy −13.83 eV per formula unit
Same arrangement of atoms: NaAsO3, CsPrO3, TlZnF3, YSiO3